NaMgN polymorphs (computed, ±0.5 kcal/mol)

A) Pnma, 36.8 Å³ per formula unit, relative energy 0.0 kcal/mol; a = 6.456 Å, b = 3.682 Å, c = 6.187 Å
   Na (0.534, 0.250, 0.841): 5 N at 2.42–2.89 Å
   Mg (0.646, 0.250, 0.417): 4 N at 2.18–2.21 Å
   N (0.809, 0.250, 0.108): 4 Mg at 2.18–2.21 Å, 5 Na at 2.42–2.89 Å
B) P6_3mc, 46.5 Å³ per formula unit, relative energy 5.5 kcal/mol; a = 3.524 Å, c = 8.642 Å
   Na (0.667, 0.333, 0.754): 4 N at 2.63–2.65 Å
   Mg (0.000, 0.000, 0.530): 3 N at 2.05 Å
   N (0.333, 0.667, 0.561): 3 Mg at 2.05 Å, 4 Na at 2.63–2.65 Å
C) P-6m2, 62.9 Å³ per formula unit, relative energy 30.8 kcal/mol; a = 4.351 Å, c = 3.840 Å
   Na (0.000, 0.000, 0.500): 3 N at 2.51 Å
   Mg (0.667, 0.333, 0.000): 2 N at 1.92 Å
   N (0.667, 0.333, 0.500): 2 Mg at 1.92 Å, 3 Na at 2.51 Å